# Crystal structures (computed, ±0.05 eV/atom)

Mg4Si3
Space group P1 (No. 1), 14 atoms in the conventional cell
Cell: a = 5.350 Å, b = 6.784 Å, c = 7.970 Å, α = 95.59 °, β = 100.54 °, γ = 102.47 °
Mg ×1 at 0.0628 0.2207 0.8584; neighbours 5 Si at 2.65–3.11 Å, 6 Mg at 3.07–3.31 Å
Mg ×1 at 0.5825 0.1255 0.0697; neighbours 6 Si at 2.72–3.11 Å, 6 Mg at 3.20–3.46 Å
Mg ×1 at 0.8852 0.2964 0.4614; neighbours 3 Si at 2.74–2.87 Å, 7 Mg at 3.10–3.45 Å
Mg ×1 at 0.4453 0.5664 0.4969; neighbours 5 Si at 2.79–2.88 Å, 5 Mg at 3.10–3.42 Å
Mg ×1 at 0.4772 0.5957 0.1097; neighbours 6 Si at 2.65–2.98 Å, 5 Mg at 3.07–3.35 Å
Mg ×1 at 0.3990 0.0507 0.6246; neighbours 5 Si at 2.66–2.91 Å, 6 Mg at 3.12–3.46 Å
Mg ×1 at 0.0233 0.8812 0.2426; neighbours 5 Si at 2.67–3.08 Å, 4 Mg at 3.07–3.45 Å
Mg ×1 at 0.0976 0.6550 0.7692; neighbours 5 Si at 2.71–3.00 Å, 5 Mg at 3.07–3.25 Å
Si ×1 at 0.6471 0.8119 0.8274; neighbours 2 Si at 2.46–2.56 Å, 7 Mg at 2.77–3.11 Å
Si ×1 at 0.5737 0.4249 0.8151; neighbours 2 Si at 2.48–2.56 Å, 6 Mg at 2.70–3.01 Å
Si ×1 at 0.1823 0.2746 0.2127; neighbours 1 Si at 2.48 Å, 7 Mg at 2.67–3.11 Å
Si ×1 at 0.8756 0.9203 0.5981; neighbours 2 Si at 2.39–2.46 Å, 7 Mg at 2.65–3.08 Å
Si ×1 at 0.9427 0.5078 0.0696; neighbours 2 Si at 2.48 Å, 6 Mg at 2.67–2.88 Å
Si ×1 at 0.5558 0.9191 0.3447; neighbours 1 Si at 2.39 Å, 7 Mg at 2.65–2.82 Å
Volume 137.4 Å³ per formula unit, formation energy 0.039 eV/atom

H4NI3O9
Space group P-1 (No. 2), 34 atoms in the conventional cell
Cell: a = 8.172 Å, b = 8.263 Å, c = 8.306 Å, α = 118.05 °, β = 118.11 °, γ = 91.18 °
H ×2 at 0.2532 0.8095 0.4235; neighbours 1 N at 1.02 Å
H ×2 at 0.4075 0.7263 0.5585; neighbours 1 N at 1.03 Å
H ×2 at 0.2739 0.8480 0.6485; neighbours 1 N at 1.03 Å
H ×2 at 0.1640 0.6256 0.4205; neighbours 1 N at 1.03 Å
I ×2 at 0.2342 0.2365 0.4821; neighbours 3 O at 1.78–2.03 Å
I ×2 at 0.2356 0.7322 0.0010; neighbours 4 O at 1.77–2.32 Å
I ×2 at 0.1950 0.2172 0.9433; neighbours 3 O at 1.79–1.87 Å
N ×2 at 0.2752 0.7517 0.5134; neighbours 4 H at 1.02–1.03 Å
O ×2 at 0.3613 0.5259 0.6971; neighbours 1 O at 1.43 Å, 1 I at 2.03 Å
O ×2 at 0.4078 0.1447 0.6150; neighbours 1 I at 1.78 Å
O ×2 at 0.2060 0.5832 0.0905; neighbours 1 I at 1.77 Å
O ×2 at 0.4195 0.6015 0.9165; neighbours 1 O at 1.43 Å, 1 I at 2.07 Å
O ×2 at 0.1081 0.2150 0.6996; neighbours 1 I at 1.79 Å
O ×2 at 0.3288 0.2654 0.3388; neighbours 1 I at 1.79 Å
O ×2 at 0.2635 0.0006 0.8798; neighbours 1 I at 1.80 Å
O ×2 at 0.0314 0.6106 0.7270; neighbours 1 I at 1.78 Å
O ×2 at 0.9482 0.1098 0.8701; neighbours 2 I at 1.87–2.32 Å
Volume 207.5 Å³ per formula unit, formation energy −0.316 eV/atom

Zr5BSn3
Space group P6_3/mcm (No. 193), 18 atoms in the conventional cell
Cell: a = 8.469 Å, c = 5.771 Å
Zr ×4 at 0.3333 0.6667 0.5000; neighbours 8 Zr at 2.89–3.63 Å, 6 Sn at 2.97 Å
Zr ×6 at 0.7674 0.0000 0.2500; neighbours 2 B at 2.44 Å, 5 Sn at 2.94–3.21 Å, 10 Zr at 3.41–3.63 Å
Sn ×6 at 0.3988 0.0000 0.2500; neighbours 9 Zr at 2.94–3.21 Å, 2 Sn at 3.36 Å
B ×2 at 0.0000 0.0000 0.5000; neighbours 6 Zr at 2.44 Å
Volume 179.2 Å³ per formula unit, formation energy −0.799 eV/atom
Same arrangement of atoms: Zr5Sn3P, Zr5Sn3C, V5BGe3